Lowest-energy products of mixtures of solids, 0 K (computed)

5 ThS2 + 4 Np -> 4 NpS + Th2S3 + 3 ThS
Formation energies (kJ/mol): ThS2 -667.3; Np 0.0; NpS -367.8; Th2S3 -1078.8; ThS -392.5.
ΔE = 4×(-367.8) + 1×(-1078.8) + 3×(-392.5) − 5×(-667.3) − 4×(0.0) ≈ -391 ± 160 kJ/mol

KI + La: no products of lower energy found

---

ThS2 + Hf = HfS + ThS
Formation energies (kcal/mol): ThS2 -159; Hf 0; HfS -80; ThS -94.
ΔE = 1×(-80) + 1×(-94) − 1×(-159) − 1×(0) = -15 ± 8 kcal/mol

2 IrS2 + 4 P2S3 = P2S5 + P4S9 + 2 IrPS
Formation energies (kcal/mol): IrS2 -32; P2S3 -24; P2S5 -32; P4S9 -62; IrPS -57.
ΔE = 1×(-32) + 1×(-62) + 2×(-57) − 2×(-32) − 4×(-24) = -48 ± 14 kcal/mol

GeF4 + PuF4: no products of lower energy found

ErI3 + GaI3: no products of lower energy found

---

L2ThS5, L = La, Ce, Pr, Nd and Sm, space group Pnma (No. 62) (±0.9 kcal/mol per atom)

compound  a (Å)   b (Å)  c (Å)  volume per formula unit (Å³)  L–S distance (Å)  formation energy (kcal/mol)
La2ThS5   12.028  8.323  7.575  189.6                         2.92              -454
Ce2ThS5   11.970  8.242  7.525  185.6                         2.88              -448
Pr2ThS5   11.918  8.203  7.499  183.3                         2.86              -442
Nd2ThS5   11.893  8.168  7.480  181.7                         2.84              -440
Sm2ThS5   11.857  8.113  7.453  179.3                         2.81              -433

---

Lowest-energy products of mixtures of solids, 0 K

ThS2 + TcS2: no products of lower energy found
GeS2 + W -> Ge + WS2   −132 ± 13 kJ/mol
2 PI3 + 3 Pt -> 2 PtI3 + PtP2   −271 ± 20 kJ/mol
WSe2 + Gd2Se3: no products of lower energy found